Lowest-energy products of mixtures of solids, 0 K (calculated)

LiCl + SiCl4: no products of lower energy found
CdCl2 + DyCl3: no products of lower energy found
PtSe2 + In2Se3: no products of lower energy found
DyF3 + Ga: no products of lower energy found
4 SbCl3 + 3 Pa ⟶ 4 Sb + 3 PaCl4   -1649 ± 40 kJ/mol
Ac2S3 + BeS: no products of lower energy found
ZrO2 + ThO2: no products of lower energy found
TiBr4 + PaBr5: no products of lower energy found

---

Solid-state reactions, energies at 0 K

2 LiCl + BaBr2 ⟶ 2 LiBr + BaCl2   3 ± 1.2 kcal/mol
Y2S3 + Lu2Te3 ⟶ Y2Te3 + Lu2S3   -1 ± 7 kcal/mol
2 KCl + Rb2Se ⟶ K2Se + 2 RbCl   -2 ± 5 kcal/mol
Ag2O + CaSe ⟶ Ag2Se + CaO   -47 ± 3 kcal/mol

---

LiCl + AgF → LiF + AgCl   -1.38 ± 0.03 eV
3 Ag2O + 2 GdBr3 → 6 AgBr + Gd2O3   -7.02 ± 0.3 eV
2 Ag2Te + HfO2 → 2 Ag2O + HfTe2   8.62 ± 0.3 eV
BeS + MgI2 → BeI2 + MgS   0.81 ± 0.11 eV
K3N + LaI3 → 3 KI + LaN   -7.99 ± 0.3 eV
3 ZnF2 + La2Se3 → 3 ZnSe + 2 LaF3   -5.75 ± 0.4 eV
3 CdS + 2 ScI3 → 3 CdI2 + Sc2S3   -2.27 ± 0.3 eV
3 CaI2 + 2 GaCl3 → 3 CaCl2 + 2 GaI3   -2.03 ± 0.12 eV

---

Lowest-energy products of mixtures of solids, 0 K

LiCl + Tb: no products of lower energy found
MgTe + TiTe2: no products of lower energy found

---

Bond lengths by coordination number

bond   neighbours  average length, median (Å)  average length, middle 80% (Å)  crystals  example
Li–Cl  4           2.36                        2.32–2.46                       39        LiNb2Te4Cl10O
Li–Cl  5           2.48                        2.43–2.64                       7         Li2CrCl4
Li–Cl  6           2.53                        2.47–2.58                       157       LiTm2Cl5

---

Solid-state reactions, energies at 0 K

6 LiCl + CoCl2 = Li6CoCl8   -0.01 ± 0.11 eV
SbF3 + IF7 = SbIF10   -3.53 ± 0.09 eV
AsF5 + RbF = RbAsF6   -2.22 ± 0.06 eV

---

Lowest-energy products of mixtures of solids, 0 K

LiCl + CuCl2: no products of lower energy found
HfSe2 + Pm2Se3: no products of lower energy found

---

Crystal structures (±0.03 eV/atom)

### Li2MgCl4
Space group Imma (No. 74), 28 atoms in the conventional cell
Cell: a = 7.255 Å, b = 7.338 Å, c = 10.304 Å
Li ×4 at 0.0000 0.2500 0.1384; neighbours 4 Cl at 2.32–2.39 Å
Li ×4 at 0.2500 0.2500 0.7500; neighbours 6 Cl at 2.51–2.56 Å
Mg ×4 at 0.5000 0.5000 0.0000; neighbours 6 Cl at 2.45–2.51 Å
Cl ×8 at 0.2635 0.2500 0.9986; neighbours 2 Li at 2.39–2.56 Å, 2 Mg at 2.51 Å
Cl ×8 at 0.5000 0.4855 0.7622; neighbours 3 Li at 2.32–2.51 Å, 1 Mg at 2.45 Å
Volume 137.1 Å³ per formula unit, formation energy -2.172 eV/atom

### Na3LiMgCl6
Space group R-3m (No. 166), 33 atoms in the conventional cell
Cell: a = 11.855 Å, c = 6.253 Å
Na ×9 at 0.8333 0.6667 0.6667; neighbours 6 Cl at 2.87–3.00 Å
Li ×3 at 0.3333 0.6667 0.6667; neighbours 6 Cl at 2.60 Å
Mg ×3 at 0.3333 0.6667 0.1667; neighbours 6 Cl at 2.44 Å
Cl ×18 at 0.4294 0.8588 0.3956; neighbours 1 Mg at 2.44 Å, 1 Li at 2.60 Å, 3 Na at 2.87–3.00 Å
Volume 253.7 Å³ per formula unit, formation energy -2.047 eV/atom

### Li4Mn3Cl10
Space group Cm (No. 8), 136 atoms in the conventional cell
Cell: a = 12.634 Å, b = 7.428 Å, c = 30.255 Å, β = 98.43 °
Li ×2 at 0.8084 0.5000 0.9002; neighbours 6 Cl at 2.49–2.61 Å
Li ×2 at 0.5343 0.5000 0.5720; neighbours 4 Cl at 2.33–2.39 Å
Li ×2 at 0.9023 0.0000 0.6992; neighbours 6 Cl at 2.53–2.56 Å
Li ×2 at 0.2639 0.5000 0.8240; neighbours 4 Cl at 2.34–2.44 Å
Li ×2 at 0.6343 0.0000 0.3731; neighbours 4 Cl at 2.34–2.39 Å
Li ×2 at 0.7003 0.0000 0.6003; neighbours 6 Cl at 2.51–2.59 Å
Li ×2 at 0.0000 0.5000 0.5003; neighbours 6 Cl at 2.51–2.57 Å
Li ×2 at 0.2344 0.0000 0.1746; neighbours 4 Cl at 2.32–2.38 Å
Li ×2 at 0.8677 0.5000 0.6286; neighbours 4 Cl at 2.32–2.43 Å
Li ×2 at 0.7999 0.5000 0.4008; neighbours 6 Cl at 2.51–2.59 Å
Li ×2 at 0.6002 0.5000 0.3009; neighbours 6 Cl at 2.51–2.56 Å
Li ×2 at 0.9665 0.0000 0.4285; neighbours 4 Cl at 2.33–2.41 Å
Li ×2 at 0.8999 0.0000 0.2019; neighbours 6 Cl at 2.50–2.60 Å
Li ×2 at 0.7064 0.0000 0.1015; neighbours 6 Cl at 2.49–2.61 Å
Li ×2 at 0.5659 0.0000 0.2275; neighbours 4 Cl at 2.34–2.42 Å
Li ×2 at 0.1621 0.0000 0.0229; neighbours 4 Cl at 2.34–2.46 Å
Mn ×4 at 0.0475 0.7422 0.8999; neighbours 6 Cl at 2.48–2.60 Å
Mn ×4 at 0.1505 0.2487 0.6993; neighbours 6 Cl at 2.49–2.56 Å
Mn ×2 at 0.5993 0.5000 0.7956; neighbours 6 Cl at 2.46–2.63 Å
Mn ×4 at 0.7503 0.2502 0.5003; neighbours 6 Cl at 2.49–2.56 Å
Mn ×4 at 0.3503 0.2501 0.3009; neighbours 6 Cl at 2.49–2.56 Å
Mn ×4 at 0.4474 0.7438 0.1012; neighbours 6 Cl at 2.48–2.60 Å
Mn ×2 at 0.9989 0.5000 0.9968; neighbours 6 Cl at 2.47–2.63 Å
Cl ×2 at 0.1472 0.5000 0.9493; neighbours 3 Mn at 2.52–2.55 Å
Cl ×2 at 0.9543 0.5000 0.8531; neighbours 2 Mn at 2.48 Å, 1 Li at 2.49 Å
Cl ×4 at 0.9062 0.7381 0.9491; neighbours 2 Mn at 2.47–2.49 Å, 1 Li at 2.51 Å
Cl ×2 at 0.7463 0.5000 0.7478; neighbours 3 Mn at 2.52–2.55 Å
Cl ×4 at 0.1948 0.2327 0.8511; neighbours 2 Li at 2.36–2.58 Å, 2 Mn at 2.55–2.58 Å
Cl ×2 at 0.5526 0.5000 0.6512; neighbours 2 Li at 2.37–2.56 Å, 2 Mn at 2.56 Å
Cl ×2 at 0.6473 0.5000 0.9450; neighbours 2 Li at 2.34–2.61 Å, 2 Mn at 2.57 Å
Cl ×4 at 0.0072 0.2364 0.7475; neighbours 2 Mn at 2.46–2.49 Å, 1 Li at 2.53 Å
Cl ×2 at 0.9557 0.0000 0.8503; neighbours 1 Li at 2.44 Å, 3 Mn at 2.60–2.63 Å
Cl ×4 at 0.7947 0.2342 0.6513; neighbours 3 Li at 2.32–2.53 Å, 1 Mn at 2.49 Å
Cl ×2 at 0.8453 0.0000 0.5481; neighbours 2 Li at 2.39–2.59 Å, 2 Mn at 2.55 Å
Cl ×2 at 0.7496 0.0000 0.7462; neighbours 2 Li at 2.34–2.56 Å, 2 Mn at 2.56 Å
Cl ×4 at 0.6056 0.2343 0.5476; neighbours 3 Li at 2.33–2.54 Å, 1 Mn at 2.49 Å
Cl ×2 at 0.6526 0.0000 0.4525; neighbours 2 Li at 2.38–2.57 Å, 2 Mn at 2.56 Å
Cl ×2 at 0.0561 0.5000 0.6510; neighbours 2 Li at 2.38–2.55 Å, 2 Mn at 2.56 Å
Cl ×2 at 0.4453 0.0000 0.3488; neighbours 2 Li at 2.39–2.59 Å, 2 Mn at 2.55 Å
Cl ×4 at 0.3940 0.2343 0.4518; neighbours 3 Li at 2.33–2.53 Å, 1 Mn at 2.50 Å
Cl ×2 at 0.8476 0.5000 0.5476; neighbours 2 Li at 2.43–2.56 Å, 2 Mn at 2.55 Å
Cl ×2 at 0.7523 0.5000 0.2534; neighbours 2 Li at 2.36–2.56 Å, 2 Mn at 2.55 Å
Cl ×4 at 0.7056 0.7347 0.3483; neighbours 3 Li at 2.34–2.53 Å, 1 Mn at 2.49 Å
Cl ×2 at 0.6551 0.5000 0.4515; neighbours 2 Li at 2.38–2.55 Å, 2 Mn at 2.56 Å
Cl ×2 at 0.5466 0.5000 0.1498; neighbours 2 Li at 2.38–2.60 Å, 2 Mn at 2.54 Å
Cl ×4 at 0.9940 0.2350 0.2523; neighbours 3 Li at 2.34–2.54 Å, 1 Mn at 2.50 Å
Cl ×4 at 0.8045 0.2360 0.1495; neighbours 3 Li at 2.32–2.55 Å, 1 Mn at 2.48 Å
Cl ×2 at 0.8542 0.0000 0.0549; neighbours 2 Mn at 2.48 Å, 1 Li at 2.50 Å
Cl ×2 at 0.9479 0.0000 0.3480; neighbours 2 Li at 2.41–2.56 Å, 2 Mn at 2.55 Å
Cl ×2 at 0.7548 0.0000 0.2520; neighbours 2 Li at 2.39–2.55 Å, 2 Mn at 2.56 Å
Cl ×4 at 0.5942 0.2332 0.0518; neighbours 2 Li at 2.38–2.58 Å, 2 Mn at 2.55–2.58 Å
Cl ×2 at 0.5455 0.0000 0.1466; neighbours 2 Li at 2.42–2.61 Å, 2 Mn at 2.56 Å
Cl ×2 at 0.3546 0.0000 0.0511; neighbours 1 Li at 2.46 Å, 3 Mn at 2.60–2.63 Å
Volume 351.1 Å³ per formula unit, formation energy -1.904 eV/atom

### LiMo6Cl13
Space group P-1 (No. 2), 40 atoms in the conventional cell
Cell: a = 8.629 Å, b = 8.830 Å, c = 13.584 Å, α = 95.32 °, β = 102.74 °, γ = 113.68 °
Li ×2 at 0.0295 0.2696 0.2737; neighbours 4 Cl at 2.35–2.48 Å
Mo ×2 at 0.6069 0.2320 0.5297; neighbours 5 Cl at 2.43–2.47 Å, 4 Mo at 2.59–2.62 Å
Mo ×2 at 0.5476 0.6953 0.0872; neighbours 5 Cl at 2.45–2.53 Å, 4 Mo at 2.60 Å
Mo ×2 at 0.5641 0.9980 0.3793; neighbours 5 Cl at 2.44–2.55 Å, 4 Mo at 2.59–2.62 Å
Mo ×2 at 0.7070 0.9974 0.5691; neighbours 5 Cl at 2.42–2.47 Å, 4 Mo at 2.59 Å
Mo ×2 at 0.3551 0.5466 0.8983; neighbours 5 Cl at 2.45–2.47 Å, 4 Mo at 2.60 Å
Mo ×2 at 0.6893 0.6169 0.9528; neighbours 5 Cl at 2.43–2.47 Å, 4 Mo at 2.60 Å
Cl ×2 at 0.4681 0.2202 0.3482; neighbours 3 Mo at 2.45 Å
Cl ×2 at 0.6598 0.7828 0.4263; neighbours 3 Mo at 2.42–2.46 Å
Cl ×2 at 0.2541 0.4614 0.4234; neighbours 1 Li at 2.40 Å, 1 Mo at 2.43 Å
Cl ×2 at 0.2615 0.7813 0.2926; neighbours 3 Mo at 2.47 Å
Cl ×2 at 0.3764 0.0302 0.7954; neighbours 2 Mo at 2.53–2.55 Å
Cl ×2 at 0.1423 0.7815 0.5202; neighbours 3 Mo at 2.45–2.47 Å
Cl ×2 at 0.9752 0.9813 0.6567; neighbours 1 Mo at 2.42 Å, 1 Li at 2.48 Å
Cl ×2 at 0.4983 0.5283 0.2213; neighbours 3 Mo at 2.44–2.46 Å
Cl ×2 at 0.8598 0.7502 0.1310; neighbours 3 Mo at 2.43–2.46 Å
Cl ×2 at 0.5872 0.8402 0.9422; neighbours 3 Mo at 2.46 Å
Cl ×2 at 0.7705 0.3796 0.9685; neighbours 3 Mo at 2.47 Å
Cl ×2 at 0.0588 0.2185 0.1073; neighbours 1 Li at 2.35 Å, 1 Mo at 2.44 Å
Cl ×2 at 0.8394 0.4121 0.2465; neighbours 1 Li at 2.43 Å, 1 Mo at 2.45 Å
Volume 452.6 Å³ per formula unit, formation energy -1.183 eV/atom

### LiZr4N4Cl4
Space group R-3m (No. 166), 39 atoms in the conventional cell
Cell: a = 3.630 Å, c = 56.346 Å
Li ×3 at 0.6667 0.3333 0.3333; neighbours 6 Cl at 2.54 Å
Zr ×6 at 0.3333 0.6667 0.0647; neighbours 4 N at 2.06–2.11 Å, 3 Cl at 3.05 Å
Zr ×6 at 0.6667 0.3333 0.2249; neighbours 4 N at 2.13–2.23 Å, 3 Cl at 2.75 Å
N ×6 at 0.3333 0.6667 0.1013; neighbours 4 Zr at 2.06–2.13 Å
N ×6 at 0.6667 0.3333 0.2645; neighbours 4 Zr at 2.11–2.23 Å
Cl ×6 at 0.6667 0.3333 0.1400; neighbours 3 Zr at 2.75 Å
Cl ×6 at 0.0000 0.0000 0.3080; neighbours 3 Li at 2.54 Å, 3 Zr at 3.05 Å
Volume 214.3 Å³ per formula unit, formation energy -1.909 eV/atom

### NaLi4Cl5
Space group C2/m (No. 12), 20 atoms in the conventional cell
Cell: a = 12.133 Å, b = 3.650 Å, c = 9.001 Å, β = 119.39 °
Na ×2 at 0.5000 0.5000 0.0000; neighbours 6 Cl at 2.68 Å
Li ×4 at 0.9002 0.5000 0.5959; neighbours 6 Cl at 2.50–2.60 Å
Li ×4 at 0.8031 0.0000 0.2071; neighbours 6 Cl at 2.50–2.68 Å
Cl ×4 at 0.2947 0.5000 0.6898; neighbours 5 Li at 2.50–2.60 Å, 1 Na at 2.68 Å
Cl ×4 at 0.1058 0.5000 0.8889; neighbours 4 Li at 2.50–2.68 Å, 2 Na at 2.69 Å
Cl ×2 at 0.0000 0.0000 0.5000; neighbours 6 Li at 2.54–2.56 Å
Volume 173.7 Å³ per formula unit, formation energy -2.114 eV/atom

### Na4LiCl5
Space group C2/m (No. 12), 20 atoms in the conventional cell
Cell: a = 12.869 Å, b = 3.870 Å, c = 9.512 Å, β = 119.52 °
Na ×4 at 0.3978 0.0000 0.1006; neighbours 6 Cl at 2.74–2.82 Å
Na ×4 at 0.3019 0.5000 0.6956; neighbours 6 Cl at 2.74–2.80 Å
Li ×2 at 0.5000 0.5000 0.5000; neighbours 6 Cl at 2.65–2.66 Å
Cl ×4 at 0.8043 0.0000 0.2104; neighbours 1 Li at 2.66 Å, 5 Na at 2.74–2.82 Å
Cl ×4 at 0.5929 0.0000 0.4069; neighbours 2 Li at 2.65 Å, 4 Na at 2.74–2.80 Å
Cl ×2 at 0.5000 0.5000 0.0000; neighbours 6 Na at 2.76 Å
Volume 206.1 Å³ per formula unit, formation energy -2.123 eV/atom

### NaLi2Cl3
Space group I4/mmm (No. 139), 12 atoms in the conventional cell
Cell: a = 3.749 Å, c = 15.625 Å
Na ×2 at 0.0000 0.0000 0.0000; neighbours 6 Cl at 2.65–2.70 Å
Li ×4 at 0.0000 0.0000 0.3297; neighbours 6 Cl at 2.46–2.66 Å
Cl ×4 at 0.5000 0.5000 0.3274; neighbours 5 Li at 2.46–2.65 Å, 1 Na at 2.70 Å
Cl ×2 at 0.5000 0.5000 0.0000; neighbours 4 Na at 2.65 Å, 2 Li at 2.66 Å
Volume 109.8 Å³ per formula unit, formation energy -2.101 eV/atom

---

Solid-state reactions, energies at 0 K

2 LiCl + Rb2Te → Li2Te + 2 RbCl
Formation energies (kcal/mol): LiCl -98; Rb2Te -81; Li2Te -83; RbCl -104.
ΔE = 1×(-83) + 2×(-104) − 2×(-98) − 1×(-81) = -14 ± 5 kcal/mol

3 BeF2 + Al2Se3 → 3 BeSe + 2 AlF3
Formation energies (kcal/mol): BeF2 -247.4; Al2Se3 -121.5; BeSe -48.6; AlF3 -362.1.
ΔE = 3×(-48.6) + 2×(-362.1) − 3×(-247.4) − 1×(-121.5) ≈ -6 ± 10 kcal/mol

---

Lowest-energy products of mixtures of solids, 0 K

LiCl + Tc: no products of lower energy found
9 EuO + 3 Nb2O5 = Eu3NbO6 + Eu5Nb4O15 + EuNbO3   −1001 ± 60 kJ/mol
2 K2O + Sb2O3 = K4Sb2O5   −429 ± 18 kJ/mol
3 Li2O + 2 Tb = 6 Li + Tb2O3   −57 ± 20 kJ/mol
ErCl3 + TiCl4: no products of lower energy found
ReSe2 + OsSe2: no products of lower energy found
NbCl5 + DyCl3: no products of lower energy found
3 H2O + 2 Dy = 3 H2 + Dy2O3   −902 ± 60 kJ/mol
ErCl3 + Ac = Er + AcCl3   −139 ± 10 kJ/mol
RhF3 + Xe: no products of lower energy found